## Lowest-energy products of mixtures of solids, 0 K (computed, machine-learned potential)

SnCl2 + FeCl2: no products of lower energy found
NdN + AcN: no products of lower energy found
MgS + NiS: no products of lower energy found
3 H2Se + 2 La = 3 H2 + La2Se3   -266 ± 13 kcal/mol
SnI2 + RhI3: no products of lower energy found
2 K2O + Pu = 4 K + PuO2   -82 ± 3 kcal/mol
5 Ga2Se3 + 6 Np = 4 Ga + 6 GaSe + 3 Np2Se3   -392 ± 30 kcal/mol
TlBr3 + Cr = CrBr2 + TlBr   -60 ± 2 kcal/mol